Relaxed crystal structures (computed, machine-learned potential, ±5 kJ/mol per atom)

CaTi2N2
Space group P-4m2 (No. 115), 5 atoms in the conventional cell
Cell: a = 3.228 Å, c = 8.242 Å
Ca ×1; neighbours 4 N at 2.30 Å
Ti ×2; neighbours 2 N at 1.91 Å
N ×2; neighbours 2 Ti at 1.91 Å, 2 Ca at 2.30 Å
Volume 85.9 Å³ per formula unit, formation energy -287 kJ/mol

CaTiN2
Space group Pbca (No. 61), 64 atoms in the conventional cell
Cell: a = 4.868 Å, b = 9.820 Å, c = 17.276 Å
Ca ×8; neighbours 6 N at 2.42–2.54 Å
Ca ×8; neighbours 6 N at 2.42–2.53 Å
Ti ×8; neighbours 4 N at 1.90–2.02 Å
Ti ×8; neighbours 4 N at 1.90–2.02 Å
N ×8; neighbours 2 Ti at 1.91–2.01 Å, 3 Ca at 2.42–2.53 Å
N ×8; neighbours 2 Ti at 1.91–2.01 Å, 3 Ca at 2.43–2.54 Å
N ×8; neighbours 2 Ti at 1.90–2.02 Å, 3 Ca at 2.43–2.52 Å
N ×8; neighbours 2 Ti at 1.90–2.02 Å, 3 Ca at 2.42–2.53 Å
Volume 51.6 Å³ per formula unit, formation energy -541 kJ/mol

Ca5Ti2N6
Space group C2/c (No. 15), 52 atoms in the conventional cell
Cell: a = 10.218 Å, b = 6.466 Å, c = 12.867 Å, β = 103.24 °
Ca ×8; neighbours 5 N at 2.38–3.02 Å
Ca ×8; neighbours 5 N at 2.38–2.58 Å
Ca ×4; neighbours 6 N at 2.45–2.74 Å
Ti ×8; neighbours 4 N at 1.88–1.94 Å, 1 Ti at 2.68 Å
N ×8; neighbours 1 Ti at 1.88 Å, 5 Ca at 2.38–2.74 Å
N ×8; neighbours 1 Ti at 1.92 Å, 5 Ca at 2.45–2.79 Å
N ×8; neighbours 2 Ti at 1.94 Å, 3 Ca at 2.52–3.02 Å
Volume 206.9 Å³ per formula unit, formation energy -1524 kJ/mol

TlCa7N4
Space group Pbam (No. 55), 24 atoms in the conventional cell
Cell: a = 11.560 Å, b = 12.005 Å, c = 3.611 Å
Ca ×4; neighbours 3 N at 2.40 Å
Ca ×4; neighbours 3 N at 2.33–2.38 Å
Ca ×2; neighbours 6 N at 2.61–2.65 Å
Ca ×4; neighbours 3 N at 2.37–2.41 Å
Tl ×2; neighbours 2 Tl at 3.61 Å
N ×4; neighbours 6 Ca at 2.33–2.65 Å
N ×4; neighbours 6 Ca at 2.38–2.61 Å
Volume 250.5 Å³ per formula unit, formation energy -919 kJ/mol

Ca7V3N9
Space group P2_1/m (No. 11), 38 atoms in the conventional cell
Cell: a = 6.028 Å, b = 9.954 Å, c = 8.937 Å, β = 91.72 °
Ca ×4; neighbours 6 N at 2.44–2.74 Å
Ca ×4; neighbours 6 N at 2.34–2.65 Å
Ca ×4; neighbours 6 N at 2.42–2.86 Å
Ca ×2; neighbours 5 N at 2.32–2.52 Å
V ×2; neighbours 5 N at 1.76–2.34 Å, 1 V at 2.82 Å
V ×2; neighbours 4 N at 1.78–1.97 Å, 2 V at 2.37–2.82 Å
V ×2; neighbours 4 N at 1.83–1.94 Å, 1 V at 2.37 Å
N ×4; neighbours 1 V at 1.88 Å, 5 Ca at 2.32–2.74 Å
N ×4; neighbours 1 V at 1.83 Å, 5 Ca at 2.42–2.59 Å
N ×4; neighbours 2 V at 1.78–2.34 Å, 4 Ca at 2.34–2.86 Å
N ×2; neighbours 2 V at 1.94–1.97 Å, 4 Ca at 2.56–2.80 Å
N ×2; neighbours 1 V at 1.76 Å, 5 Ca at 2.52–2.63 Å
N ×2; neighbours 2 V at 1.94–1.96 Å, 4 Ca at 2.58 Å
Volume 268.0 Å³ per formula unit, formation energy -2096 kJ/mol

Ca3V3N5
Space group P-1 (No. 2), 22 atoms in the conventional cell
Cell: a = 5.677 Å, b = 7.356 Å, c = 7.684 Å, α = 107.24 °, β = 103.18 °, γ = 102.25 °
Ca ×2; neighbours 6 N at 2.33–2.80 Å
Ca ×2; neighbours 6 N at 2.49–2.62 Å
Ca ×2; neighbours 6 N at 2.37–2.74 Å
V ×2; neighbours 4 N at 1.90–1.96 Å, 1 V at 2.59 Å
V ×2; neighbours 4 N at 1.86–1.98 Å, 2 V at 2.56 Å
V ×2; neighbours 4 N at 1.91–2.03 Å, 1 V at 2.57 Å
N ×2; neighbours 3 V at 1.95–2.02 Å, 3 Ca at 2.44–2.62 Å
N ×2; neighbours 2 V at 1.86–2.03 Å, 4 Ca at 2.33–2.55 Å
N ×2; neighbours 2 V at 1.92–1.96 Å, 4 Ca at 2.40–2.62 Å
N ×2; neighbours 3 V at 1.91–1.98 Å, 3 Ca at 2.58–2.80 Å
N ×2; neighbours 2 V at 1.90–1.93 Å, 4 Ca at 2.50–2.66 Å
Volume 142.3 Å³ per formula unit, formation energy -1044 kJ/mol

Ca3V2N4
Space group Pnna (No. 52), 36 atoms in the conventional cell
Cell: a = 5.665 Å, b = 9.753 Å, c = 9.140 Å
Ca ×8; neighbours 6 N at 2.39–3.14 Å
Ca ×4; neighbours 6 N at 2.52–2.71 Å
V ×4; neighbours 4 N at 1.90 Å, 2 V at 2.50 Å
V ×4; neighbours 4 N at 1.96–2.00 Å, 2 V at 2.50 Å
N ×8; neighbours 2 V at 1.91–1.96 Å, 5 Ca at 2.42–3.14 Å
N ×8; neighbours 2 V at 1.90–2.00 Å, 4 Ca at 2.39–2.71 Å
Volume 126.2 Å³ per formula unit, formation energy -861 kJ/mol

Ca5V2N6
Space group Pm (No. 6), 13 atoms in the conventional cell
Cell: a = 6.479 Å, b = 4.885 Å, c = 7.195 Å, β = 106.67 °
Ca ×1; neighbours 5 N at 2.39–2.82 Å
Ca ×1; neighbours 5 N at 2.38–3.02 Å
Ca ×1; neighbours 5 N at 2.45–2.71 Å
Ca ×1; neighbours 5 N at 2.37–3.03 Å
Ca ×1; neighbours 5 N at 2.41–2.57 Å
V ×1; neighbours 3 N at 1.77–1.80 Å
V ×1; neighbours 3 N at 1.72–1.89 Å
N ×1; neighbours 1 V at 1.72 Å, 3 Ca at 2.37–2.50 Å
N ×1; neighbours 1 V at 1.78 Å, 4 Ca at 2.38–2.71 Å
N ×1; neighbours 1 V at 1.89 Å, 5 Ca at 2.41–2.48 Å
N ×1; neighbours 1 V at 1.80 Å, 4 Ca at 2.38–2.47 Å
N ×1; neighbours 1 V at 1.82 Å, 5 Ca at 2.47–3.03 Å
N ×1; neighbours 1 V at 1.77 Å, 4 Ca at 2.46–3.02 Å
Volume 218.1 Å³ per formula unit, formation energy -1076 kJ/mol